Lowest-energy products of mixtures of solids, 0 K (computed)

CdCl2 + DyCl3: no products of lower energy found
Li2Se + Tb: no products of lower energy found
Ce2Te3 + Na2Te: no products of lower energy found
AlF3 + ReF7: no products of lower energy found

Reaction energies between solids at 0 K

3 CdCl2 + Y2S3 -> 3 CdS + 2 YCl3   -34 ± 7 kcal/mol
3 Ag2O + 2 YBr3 -> 6 AgBr + Y2O3   -171 ± 7 kcal/mol
2 Ca3N2 + 3 HfI4 -> 6 CaI2 + Hf3N4   -505 ± 20 kcal/mol

Coordination of Cd by Cl alone, 71 crystal sites

neighbours,share
4,6%
5,7%
6,86%
other,1%

Reaction energies between solids at 0 K

3 CdCl2 + Y2Se3 ⟶ 3 CdSe + 2 YCl3   -55 ± 10 kcal/mol
2 YN + Lu2S3 ⟶ Y2S3 + 2 LuN   -18 ± 7 kcal/mol
ZrBr4 + HfTe2 ⟶ ZrTe2 + HfBr4   -5 ± 6 kcal/mol
ZnSe + CdO ⟶ ZnO + CdSe   -15 ± 3 kcal/mol
3 NaBr + K3N ⟶ Na3N + 3 KBr   -48 ± 8 kcal/mol
2 AlBr3 + Y2Se3 ⟶ Al2Se3 + 2 YBr3   -29 ± 9 kcal/mol
Al2S3 + Lu2Te3 ⟶ Al2Te3 + Lu2S3   0 ± 7 kcal/mol
2 ZnO + ZrF4 ⟶ 2 ZnF2 + ZrO2   -5 ± 3 kcal/mol

Lowest-energy products of mixtures of solids, 0 K

CdCl2 + PmCl3: no products of lower energy found
EuI2 + Hg2I2: no products of lower energy found
NiSe + Mn → Ni + MnSe   -106 ± 11 kJ/mol
4 FeCl3 + 3 Zr → 4 Fe + 3 ZrCl4   -1328 ± 40 kJ/mol

Polymorphs of Cd5S4Cl2 (±7 kJ/mol)

a) Ibam, 288.5 Å³ per formula unit, relative energy 35.2 kJ/mol
   Cd: 2 to 4 S at 2.45–2.65 Å, 0 to 2 Cl at 2.57–2.60 Å
   S: 4 Cd at 2.45–2.65 Å
   Cl: 2 Cd at 2.57–2.60 Å
b) Cm, 283.0 Å³ per formula unit, relative energy 0.0 kJ/mol
   Cd: 3 to 4 S at 2.46–2.68 Å, 0 to 2 Cl at 2.55–3.01 Å
   S: 4 Cd at 2.46–2.68 Å
   Cl: 3 Cd at 2.55–3.01 Å

Polymorphs of Cd6Co5O15 (±7 meV/atom)

a) R32, 287.1 Å³ per formula unit, relative energy 0 meV/atom; a = 9.077 Å, c = 12.070 Å
   Cd: 6 O at 2.21–2.54 Å
   Co: 6 O at 1.86–1.91 Å, 2 Co at 2.39–2.46 Å
   O: 2 Co at 1.86–1.91 Å, 2 to 4 Cd at 2.21–2.54 Å

b) R3, 300.1 Å³ per formula unit, relative energy 6 meV/atom; a = 9.246 Å, c = 12.161 Å
   Cd: 5 O at 2.19–2.43 Å
   Co: 6 O at 1.85–2.03 Å, 2 Co at 2.35–2.51 Å
   O: 2 Co at 1.85–2.03 Å, 2 Cd at 2.19–2.43 Å

G4CoCd (F-43m), G = La, Tb, Dy and Ho (±0.05 eV per atom)

compound	a (Å)	G–Co distance (Å)	formation energy from the elements (eV per formula unit)
La4CoCd	14.095	2.89	-0.99
Tb4CoCd	13.406	2.74	-1.40
Dy4CoCd	13.327	2.72	-1.47
Ho4CoCd	13.278	2.71	-1.50